Relaxed crystal structure (calculated, machine-learned potential, ±0.7 kcal/mol per atom)

### V2O3
Space group P2_1/c (No. 14), 20 atoms in the conventional cell
Cell: a = 3.730 Å, b = 11.729 Å, c = 5.293 Å, β = 108.86 °
V ×4 at 0.3923 0.3431 0.3316
V ×4 at 0.1589 0.0502 0.2913
O ×4 at 0.0696 0.8916 0.0897
O ×4 at 0.6802 0.6943 0.0384
O ×4 at 0.6707 0.0097 0.3126
Volume 54.8 Å³ per formula unit, formation energy -281 kcal/mol